Crystal structures (computed, ±0.7 kcal/mol per atom)

NaTi5Se8
Space group C2/m (No. 12), 28 atoms in the conventional cell
Cell: a = 18.753 Å, b = 3.558 Å, c = 8.931 Å, β = 104.92 °
Na ×2 at 0.5000 0.0000 0.5000; neighbours 10 Se at 3.25–3.50 Å
Ti ×2 at 0.0000 0.0000 0.0000; neighbours 6 Se at 2.54–2.61 Å
Ti ×4 at 0.3512 0.0000 0.0147; neighbours 6 Se at 2.49–2.70 Å
Ti ×4 at 0.2911 0.0000 0.6517; neighbours 6 Se at 2.49–2.64 Å
Se ×4 at 0.4262 0.0000 0.8220; neighbours 4 Ti at 2.49–2.60 Å, 1 Na at 3.50 Å
Se ×4 at 0.4193 0.5000 0.1989; neighbours 3 Ti at 2.53–2.61 Å, 2 Na at 3.25 Å
Se ×4 at 0.3402 0.5000 0.4996; neighbours 3 Ti at 2.49–2.55 Å, 2 Na at 3.48 Å
Se ×4 at 0.2601 0.5000 0.8440; neighbours 5 Ti at 2.64–2.70 Å
Volume 287.9 Å³ per formula unit, formation energy −430 kcal/mol

NaTi6Se8
Space group P-3 (No. 147), 15 atoms in the conventional cell
Cell: a = 9.741 Å, c = 3.606 Å
Na ×1 at 0.0000 0.0000 0.5000; neighbours 6 Se at 3.27 Å
Ti ×6 at 0.1292 0.4910 0.7493; neighbours 6 Se at 2.56–2.65 Å
Se ×2 at 0.6667 0.3333 0.7505; neighbours 6 Ti at 2.59 Å
Se ×6 at 0.2957 0.3439 0.7511; neighbours 4 Ti at 2.56–2.65 Å, 1 Na at 3.27 Å
Volume 296.2 Å³ per formula unit, formation energy −468 kcal/mol

* * *

Crystal structures (±0.03 eV/atom)

### NaV2Se4
Space group R3m (No. 160), 21 atoms in the conventional cell
Cell: a = 3.526 Å, c = 40.748 Å
Na ×3 at 0.6667 0.3333 0.2500; neighbours 6 Se at 2.92 Å
V ×3 at 0.0000 0.0000 0.0059; neighbours 6 Se at 2.50–2.55 Å
V ×3 at 0.3333 0.6667 0.1611; neighbours 6 Se at 2.50–2.55 Å
Se ×3 at 0.0000 0.0000 0.1987; neighbours 3 V at 2.55 Å, 3 Na at 2.92 Å
Se ×3 at 0.6667 0.3333 0.0416; neighbours 3 V at 2.50 Å
Se ×3 at 0.0000 0.0000 0.3016; neighbours 3 V at 2.55 Å, 3 Na at 2.93 Å
Se ×3 at 0.6667 0.3333 0.1254; neighbours 3 V at 2.50 Å
Volume 146.2 Å³ per formula unit, formation energy -0.870 eV/atom

---

### Na3V5Se10
Space group P1 (No. 1), 18 atoms in the conventional cell
Cell: a = 6.087 Å, b = 8.346 Å, c = 8.888 Å, α = 114.30 °, β = 96.24 °, γ = 103.84 °
Na ×1 at 0.6620 0.4894 0.9942; neighbours 6 Se at 2.90–3.05 Å
Na ×1 at 0.4041 0.1008 0.5940; neighbours 6 Se at 2.86–3.17 Å
Na ×1 at 0.2671 0.7065 0.2088; neighbours 6 Se at 2.87–3.02 Å
V ×1 at 0.9739 0.9882 0.9851; neighbours 6 Se at 2.46–2.57 Å
V ×1 at 0.8039 0.6153 0.6111; neighbours 6 Se at 2.50–2.63 Å
V ×1 at 0.6298 0.1931 0.1934; neighbours 6 Se at 2.45–2.58 Å
V ×1 at 0.4428 0.8116 0.8114; neighbours 6 Se at 2.48–2.61 Å
V ×1 at 0.1667 0.3937 0.4006; neighbours 6 Se at 2.41–2.63 Å
Se ×1 at 0.9695 0.3211 0.1052; neighbours 3 V at 2.45–2.54 Å, 2 Na at 2.91–2.98 Å
Se ×1 at 0.7694 0.9322 0.7037; neighbours 3 V at 2.47–2.50 Å, 1 Na at 3.17 Å
Se ×1 at 0.8325 0.2774 0.4925; neighbours 3 V at 2.41–2.63 Å, 1 Na at 3.09 Å
Se ×1 at 0.5569 0.5090 0.3194; neighbours 3 V at 2.53–2.63 Å, 2 Na at 2.98–3.02 Å
Se ×1 at 0.6536 0.8727 0.0970; neighbours 3 V at 2.46–2.50 Å, 2 Na at 2.92–2.96 Å
Se ×1 at 0.3594 0.1155 0.9188; neighbours 3 V at 2.52–2.57 Å, 2 Na at 2.88–2.97 Å
Se ×1 at 0.4381 0.4823 0.6850; neighbours 3 V at 2.50–2.58 Å, 2 Na at 2.89 Å
Se ×1 at 0.1697 0.7225 0.5231; neighbours 3 V at 2.50–2.61 Å, 2 Na at 2.87–2.90 Å
Se ×1 at 0.2441 0.0842 0.2714; neighbours 3 V at 2.54–2.58 Å, 2 Na at 2.86–3.01 Å
Se ×1 at 0.0563 0.6846 0.8853; neighbours 3 V at 2.50–2.61 Å, 2 Na at 2.93–3.05 Å
Volume 388.5 Å³ per formula unit, formation energy -0.946 eV/atom

---

### NaVSe2
Space group R-3m (No. 166), 12 atoms in the conventional cell
Cell: a = 3.733 Å, c = 20.429 Å
Na ×3 at 0.6667 0.3333 0.8333; neighbours 6 Se at 2.93 Å
V ×3 at 0.3333 0.6667 0.6667; neighbours 6 Se at 2.58 Å
Se ×6 at 0.0000 0.0000 0.7363; neighbours 3 V at 2.58 Å, 3 Na at 2.93 Å
Volume 82.2 Å³ per formula unit, formation energy -1.065 eV/atom